Crystal structure (calculated, machine-learned potential, ±5 kJ/mol per atom)

Ce2AgIn
Space group P4/mmm (No. 123), 4 atoms in the conventional cell
Cell: a = 3.645 Å, c = 8.247 Å
Ce ×2; neighbours 4 Ag at 3.25 Å, 4 In at 3.35 Å, 6 Ce at 3.65–4.28 Å
In ×1; neighbours 8 Ce at 3.35 Å
Ag ×1; neighbours 8 Ce at 3.25 Å
Volume 109.6 Å³ per formula unit, formation energy -152 kJ/mol